# Polymorphs of Mn3OF8 (calculated, ±1.9 kcal/mol)

a) P-1, 138.3 Å³ per formula unit, energy above the lowest 0.5 kcal/mol; a = 4.885 Å, b = 4.902 Å, c = 26.548 Å, α = 90.7 °, β = 91.0 °, γ = 119.5 °
   Mn: 5 to 6 F at 1.79–2.13 Å, 0 to 1 O at 1.71–1.85 Å
   O: 2 Mn at 1.71–1.85 Å
   F: 2 Mn at 1.79–2.13 Å
b) P1, 138.2 Å³ per formula unit, energy above the lowest 0.4 kcal/mol; a = 4.890 Å, b = 4.904 Å, c = 26.545 Å, α = 89.0 °, β = 89.4 °, γ = 60.3 °
   Mn: 0 to 1 O at 1.72–1.84 Å, 5 to 6 F at 1.79–2.11 Å
   O: 2 Mn at 1.72–1.84 Å
   F: 2 Mn at 1.79–2.11 Å
c) Cc, 138.2 Å³ per formula unit, energy above the lowest 0.0 kcal/mol; a = 8.484 Å, b = 4.913 Å, c = 13.270 Å, β = 91.6 °
   Mn: 0 to 1 O at 1.72–1.83 Å, 5 to 6 F at 1.79–2.11 Å
   O: 2 Mn at 1.72–1.83 Å
   F: 2 Mn at 1.79–2.11 Å
d) Cc, 138.2 Å³ per formula unit, energy above the lowest 1.1 kcal/mol; a = 8.322 Å, b = 5.015 Å, c = 13.247 Å, β = 91.4 °
   Mn: 0 to 1 O at 1.73–1.81 Å, 5 to 6 F at 1.81–2.10 Å
   O: 2 Mn at 1.73–1.81 Å
   F: 2 Mn at 1.81–2.10 Å

# Crystal structures (±0.7 kcal/mol per atom)

MgMn6O8F4
Space group P1 (No. 1), 19 atoms in the conventional cell
Cell: a = 5.617 Å, b = 5.765 Å, c = 7.681 Å, α = 106.86 °, β = 98.59 °, γ = 113.17 °
Mg ×1 at 0.6497 0.9865 0.1592; neighbours 3 F at 1.93–2.02 Å, 3 O at 1.98–2.03 Å
Mn ×1 at 0.6790 0.4846 0.1512; neighbours 5 O at 1.90–2.29 Å, 1 F at 2.40 Å
Mn ×1 at 0.3056 0.0260 0.3638; neighbours 3 O at 1.81–1.98 Å, 3 F at 2.04–2.23 Å
Mn ×1 at 0.6574 0.0156 0.6776; neighbours 4 O at 1.87–2.08 Å, 2 F at 2.00–2.40 Å
Mn ×1 at 0.3433 0.4556 0.7953; neighbours 5 O at 1.91–2.08 Å
Mn ×1 at 0.9878 0.5231 0.5168; neighbours 4 O at 1.89–1.96 Å, 2 F at 2.17–2.42 Å
Mn ×1 at 0.0137 0.0067 0.9807; neighbours 3 O at 1.85–1.98 Å, 3 F at 1.98–2.24 Å
O ×1 at 0.0221 0.7000 0.3402; neighbours 3 Mn at 1.86–1.91 Å
O ×1 at 0.3577 0.6910 0.6609; neighbours 3 Mn at 1.89–1.92 Å
O ×1 at 0.7800 0.1612 0.9743; neighbours 3 Mn at 1.86–2.29 Å, 1 Mg at 2.03 Å
O ×1 at 0.4348 0.1711 0.6215; neighbours 3 Mn at 1.81–2.08 Å
O ×1 at 0.9662 0.3081 0.6680; neighbours 3 Mn at 1.91 Å
O ×1 at 0.6234 0.3019 0.3318; neighbours 3 Mn at 1.96 Å, 1 Mg at 1.99 Å
O ×1 at 0.3182 0.2950 0.9820; neighbours 3 Mn at 1.85–1.91 Å
O ×1 at 0.7065 0.6924 0.9904; neighbours 3 Mn at 1.94–1.99 Å, 1 Mg at 1.98 Å
F ×1 at 0.8771 0.8152 0.6857; neighbours 3 Mn at 2.00–2.17 Å
F ×1 at 0.5649 0.8144 0.3383; neighbours 1 Mg at 1.93 Å, 3 Mn at 2.23–2.40 Å
F ×1 at 0.2459 0.8560 0.0713; neighbours 2 Mn at 1.98–2.09 Å, 1 Mg at 2.02 Å
F ×1 at 0.0501 0.1767 0.2911; neighbours 1 Mg at 2.01 Å, 3 Mn at 2.04–2.42 Å
Volume 208.8 Å³ per formula unit, formation energy -1013 kcal/mol

MgMn6O10F2
Space group P1 (No. 1), 19 atoms in the conventional cell
Cell: a = 5.549 Å, b = 5.731 Å, c = 7.510 Å, α = 108.28 °, β = 99.08 °, γ = 110.58 °
Mg ×1 at 0.0003 0.9869 0.5035; neighbours 2 F at 1.93–1.97 Å, 4 O at 2.00–2.05 Å
Mn ×1 at 0.6558 0.4301 0.1138; neighbours 4 O at 1.84–2.00 Å, 1 F at 2.13 Å, 1 Mn at 2.79 Å
Mn ×1 at 0.3886 0.0317 0.3320; neighbours 5 O at 1.79–1.94 Å, 1 F at 2.22 Å, 1 Mn at 2.80 Å
Mn ×1 at 0.6303 0.0055 0.6773; neighbours 5 O at 1.78–2.05 Å, 1 F at 2.07 Å, 1 Mn at 2.80 Å
Mn ×1 at 0.3209 0.5522 0.8759; neighbours 5 O at 1.89–2.08 Å, 1 Mn at 2.79 Å
Mn ×1 at 0.0243 0.4634 0.4912; neighbours 4 O at 1.86–2.07 Å, 2 F at 2.00–2.54 Å
Mn ×1 at 0.9990 0.0037 0.0174; neighbours 5 O at 1.90–2.07 Å, 1 F at 2.26 Å
O ×1 at 0.3590 0.6991 0.6762; neighbours 3 Mn at 1.86–1.94 Å
O ×1 at 0.5925 0.8614 0.4039; neighbours 2 Mn at 1.85–1.90 Å, 1 Mg at 2.04 Å
O ×1 at 0.2480 0.8548 0.0646; neighbours 3 Mn at 1.83–2.08 Å
O ×1 at 0.1186 0.1658 0.3222; neighbours 3 Mn at 1.91–2.07 Å, 1 Mg at 2.00 Å
O ×1 at 0.7584 0.1528 0.9491; neighbours 3 Mn at 1.85–2.00 Å
O ×1 at 0.4125 0.1488 0.6092; neighbours 2 Mn at 1.78–1.94 Å, 1 Mg at 2.05 Å
O ×1 at 0.9667 0.3107 0.6803; neighbours 3 Mn at 1.90–2.05 Å, 1 Mg at 2.00 Å
O ×1 at 0.6619 0.3142 0.3312; neighbours 3 Mn at 1.79–1.95 Å
O ×1 at 0.2909 0.3182 0.0103; neighbours 3 Mn at 1.84–1.98 Å
O ×1 at 0.6934 0.6770 0.9958; neighbours 3 Mn at 1.86–1.97 Å
F ×1 at 0.0441 0.6787 0.3251; neighbours 1 Mg at 1.97 Å, 3 Mn at 2.00–2.22 Å
F ×1 at 0.8943 0.8265 0.6860; neighbours 1 Mg at 1.93 Å, 3 Mn at 2.07–2.54 Å
Volume 202.4 Å³ per formula unit, formation energy -914 kcal/mol

# Polymorphs of Mn2OF2 (±3 kJ/mol)

1) P1, 63.3 Å³ per formula unit, energy above the lowest 0.1 kJ/mol
   Mn: 1 to 3 O at 2.02–2.14 Å, 2 to 5 F at 2.08–2.51 Å
   O: 4 Mn at 2.02–2.14 Å
   F: 3 to 4 Mn at 2.08–2.51 Å
2) Cc, 62.5 Å³ per formula unit, energy above the lowest 1.4 kJ/mol
   Mn: 2 O at 2.02–2.09 Å, 3 to 4 F at 2.10–2.40 Å
   O: 4 Mn at 2.02–2.09 Å
   F: 3 to 4 Mn at 2.10–2.40 Å
3) P1, 63.6 Å³ per formula unit, energy above the lowest 27.1 kJ/mol
   Mn: 1 to 6 F at 2.00–2.56 Å, 0 to 4 O at 1.98–2.31 Å
   O: 4 to 5 Mn at 1.98–2.31 Å
   F: 3 to 4 Mn at 2.00–2.56 Å
4) C2/c, 61.7 Å³ per formula unit, energy above the lowest 0.0 kJ/mol
   Mn: 2 O at 2.01–2.11 Å, 4 F at 2.12–2.48 Å
   O: 4 Mn at 2.01–2.11 Å
   F: 4 Mn at 2.12–2.48 Å

# Crystal structures (±0.7 kcal/mol per atom)

### LiMn2F9
Space group C2/c (No. 15), 48 atoms in the conventional cell
Cell: a = 5.083 Å, b = 9.239 Å, c = 12.849 Å, β = 97.65 °
Li ×4 at 0.5000 0.0000 0.5000; neighbours 6 F at 1.97–2.03 Å
Mn ×8 at 0.0608 0.1730 0.1526; neighbours 6 F at 1.73–1.91 Å, 1 Mn at 2.66 Å
F ×8 at 0.6590 0.9143 0.8788; neighbours 1 Mn at 1.73 Å, 1 Li at 2.01 Å
F ×8 at 0.3802 0.8313 0.4129; neighbours 1 Mn at 1.73 Å, 1 Li at 1.97 Å
F ×8 at 0.7729 0.2483 0.2166; neighbours 2 Mn at 1.90 Å
F ×8 at 0.1503 0.0997 0.4510; neighbours 1 Mn at 1.73 Å, 1 Li at 2.03 Å
F ×4 at 0.0000 0.0256 0.2500; neighbours 2 Mn at 1.90 Å
Volume 149.5 Å³ per formula unit, formation energy -682 kcal/mol

---

### LiMn3F10
Space group P1 (No. 1), 28 atoms in the conventional cell
Cell: a = 6.055 Å, b = 7.888 Å, c = 9.495 Å, α = 110.85 °, β = 108.46 °, γ = 91.55 °
Li ×1 at 0.6685 0.5218 0.3623; neighbours 3 F at 1.79–1.82 Å
Li ×1 at 0.3298 0.4791 0.6383; neighbours 3 F at 1.79–1.82 Å
Mn ×1 at 0.9283 0.5103 0.8388; neighbours 6 F at 1.79–2.25 Å
Mn ×1 at 0.8201 0.9803 0.6286; neighbours 6 F at 1.78–2.13 Å
Mn ×1 at 0.2421 0.9970 0.9995; neighbours 6 F at 1.82–2.15 Å
Mn ×1 at 0.1926 0.0187 0.3711; neighbours 6 F at 1.78–2.14 Å
Mn ×1 at 0.0700 0.4882 0.1603; neighbours 6 F at 1.79–2.24 Å
Mn ×1 at 0.7381 0.0039 0.0011; neighbours 6 F at 1.81–2.19 Å
F ×1 at 0.3327 0.0377 0.2162; neighbours 2 Mn at 1.86–1.96 Å
F ×1 at 0.3482 0.4683 0.2903; neighbours 1 Mn at 1.79 Å, 1 Li at 1.82 Å
F ×1 at 0.9954 0.8193 0.9603; neighbours 3 Mn at 1.87–2.25 Å
F ×1 at 0.8787 0.2305 0.7350; neighbours 2 Mn at 1.83–2.04 Å
F ×1 at 0.4813 0.1724 0.0399; neighbours 2 Mn at 1.82–2.11 Å
F ×1 at 0.7696 0.7359 0.5319; neighbours 1 Mn at 1.78 Å, 1 Li at 1.79 Å
F ×1 at 0.9020 0.4635 0.2796; neighbours 1 Mn at 1.80 Å, 1 Li at 1.82 Å
F ×1 at 0.1153 0.9677 0.7857; neighbours 2 Mn at 1.85–1.96 Å
F ×1 at 0.2002 0.5008 0.0048; neighbours 2 Mn at 1.91 Å
F ×1 at 0.0373 0.9997 0.5049; neighbours 2 Mn at 1.85–2.06 Å
F ×1 at 0.8615 0.0338 0.2107; neighbours 2 Mn at 1.81–2.14 Å
F ×1 at 0.0949 0.5374 0.7195; neighbours 1 Mn at 1.80 Å, 1 Li at 1.82 Å
F ×1 at 0.2521 0.2629 0.4709; neighbours 1 Mn at 1.78 Å, 1 Li at 1.79 Å
F ×1 at 0.4918 0.8293 0.9612; neighbours 2 Mn at 1.85–2.07 Å
F ×1 at 0.1292 0.7689 0.2614; neighbours 2 Mn at 1.83–2.04 Å
F ×1 at 0.9921 0.1813 0.0399; neighbours 3 Mn at 1.90–2.24 Å
F ×1 at 0.6502 0.5331 0.7110; neighbours 1 Mn at 1.79 Å, 1 Li at 1.82 Å
F ×1 at 0.5314 0.9954 0.4935; neighbours 2 Mn at 1.85–2.06 Å
F ×1 at 0.7981 0.4971 0.9939; neighbours 2 Mn at 1.91 Å
F ×1 at 0.6483 0.9658 0.7894; neighbours 2 Mn at 1.82–2.13 Å
Volume 198.5 Å³ per formula unit, formation energy -881 kcal/mol

---

### LiMnF5
Space group I4_1/a (No. 88), 112 atoms in the conventional cell, origin choice 2
Cell: a = 15.001 Å, c = 5.957 Å
Li ×16 at 0.3947 0.5678 0.2471; neighbours 6 F at 1.94–2.27 Å
Mn ×16 at 0.3026 0.3574 0.5079; neighbours 6 F at 1.74–1.92 Å
F ×16 at 0.2273 0.3906 0.7294; neighbours 1 Mn at 1.81 Å, 2 Li at 1.94–2.16 Å
F ×16 at 0.2256 0.4014 0.2755; neighbours 2 Mn at 1.90–1.92 Å, 1 Li at 2.27 Å
F ×16 at 0.5038 0.9984 0.7370; neighbours 1 Mn at 1.74 Å, 1 Li at 1.94 Å
F ×16 at 0.6241 0.1643 0.2837; neighbours 1 Mn at 1.76 Å, 1 Li at 1.94 Å
F ×16 at 0.4269 0.1278 0.0363; neighbours 1 Mn at 1.74 Å, 1 Li at 1.97 Å
Volume 83.8 Å³ per formula unit, formation energy -422 kcal/mol

---

### Li2MnF4
Space group I4_1md (No. 109), 28 atoms in the conventional cell
Cell: a = 6.490 Å, c = 6.570 Å
Li ×8 at 0.7776 0.0000 0.2483; neighbours 6 F at 1.90–2.20 Å
Mn ×4 at 0.5000 0.5000 0.3428; neighbours 6 F at 2.04–2.31 Å
F ×8 at 0.7048 0.0000 0.9684; neighbours 3 Li at 1.90–1.97 Å, 1 Mn at 2.09 Å
F ×8 at 0.3100 0.5000 0.0452; neighbours 3 Li at 1.96–2.20 Å, 2 Mn at 2.04–2.31 Å
Volume 69.2 Å³ per formula unit, formation energy -496 kcal/mol

---

### Li2MnF5
Space group P2_1/c (No. 14), 96 atoms in the conventional cell
Cell: a = 13.806 Å, b = 5.200 Å, c = 13.993 Å, β = 94.79 °
Li ×4 at 0.9856 0.3529 0.0929; neighbours 5 F at 1.88–2.05 Å
Li ×4 at 0.9074 0.7121 0.1981; neighbours 4 F at 1.81–1.97 Å
Li ×4 at 0.7650 0.2013 0.1104; neighbours 4 F at 1.85–1.94 Å
Li ×4 at 0.7016 0.8194 0.2332; neighbours 5 F at 1.94–2.08 Å
Li ×4 at 0.6022 0.3286 0.4152; neighbours 4 F at 1.89–1.98 Å
Li ×4 at 0.5926 0.6186 0.0110; neighbours 6 F at 1.87–2.20 Å
Mn ×4 at 0.8570 0.3306 0.3262; neighbours 6 F at 1.83–2.18 Å
Mn ×4 at 0.7922 0.7604 0.4905; neighbours 5 F at 1.82–2.09 Å
Mn ×4 at 0.5378 0.3185 0.1684; neighbours 6 F at 1.83–2.25 Å
F ×4 at 0.9317 0.6324 0.3267; neighbours 2 Li at 1.85–1.92 Å, 1 Mn at 1.88 Å
F ×4 at 0.9722 0.1545 0.3422; neighbours 2 Li at 1.82–1.88 Å, 1 Mn at 1.83 Å
F ×4 at 0.8717 0.3491 0.1774; neighbours 3 Li at 1.85–2.04 Å, 1 Mn at 2.11 Å
F ×4 at 0.9099 0.5806 0.9996; neighbours 1 Mn at 1.82 Å, 2 Li at 1.99–2.05 Å
F ×4 at 0.8529 0.0531 0.9754; neighbours 2 Mn at 1.85–2.18 Å
F ×4 at 0.7891 0.0292 0.3333; neighbours 1 Mn at 1.83 Å, 1 Li at 2.08 Å
F ×4 at 0.7463 0.5250 0.3098; neighbours 1 Mn at 1.83 Å, 1 Li at 1.94 Å
F ×4 at 0.7990 0.8464 0.1350; neighbours 3 Li at 1.81–2.01 Å, 1 Mn at 2.09 Å
F ×4 at 0.7247 0.4428 0.0130; neighbours 1 Mn at 1.84 Å, 2 Li at 1.90–2.04 Å
F ×4 at 0.6729 0.9009 0.9797; neighbours 1 Mn at 1.84 Å, 2 Li at 1.90 Å
F ×4 at 0.6542 0.1501 0.1846; neighbours 1 Mn at 1.83 Å, 2 Li at 1.94 Å
F ×4 at 0.6041 0.6200 0.1483; neighbours 1 Mn at 1.85 Å, 2 Li at 1.91–2.01 Å
F ×4 at 0.5346 0.2681 0.0214; neighbours 3 Li at 1.87–2.00 Å, 1 Mn at 2.07 Å
F ×4 at 0.5796 0.9843 0.3580; neighbours 1 Mn at 1.85 Å, 2 Li at 1.98–2.20 Å
F ×4 at 0.5294 0.5103 0.3118; neighbours 2 Mn at 1.88–2.25 Å, 1 Li at 1.94 Å
Volume 83.4 Å³ per formula unit, formation energy -543 kcal/mol

---

### Li2MnF5
Space group P-1 (No. 2), 32 atoms in the conventional cell
Cell: a = 5.029 Å, b = 7.157 Å, c = 9.760 Å, α = 69.09 °, β = 88.60 °, γ = 87.92 °
Li ×2 at 0.7493 0.5354 0.7381; neighbours 6 F at 1.81–2.33 Å
Li ×2 at 0.7368 0.0289 0.7357; neighbours 6 F at 1.82–2.22 Å
Li ×2 at 0.2874 0.5992 0.5140; neighbours 4 F at 1.85–2.01 Å
Li ×2 at 0.7944 0.8841 0.5083; neighbours 5 F at 1.84–2.29 Å
Mn ×2 at 0.2302 0.7951 0.8497; neighbours 6 F at 1.82–2.18 Å
Mn ×2 at 0.2552 0.2845 0.8662; neighbours 6 F at 1.81–2.11 Å
F ×2 at 0.5836 0.8441 0.9561; neighbours 2 Mn at 1.84–2.18 Å, 1 Li at 2.22 Å
F ×2 at 0.9330 0.3366 0.9616; neighbours 2 Mn at 1.92–1.94 Å, 1 Li at 2.33 Å
F ×2 at 0.4051 0.5602 0.8560; neighbours 2 Mn at 1.85–2.11 Å, 1 Li at 2.09 Å
F ×2 at 0.0757 0.0313 0.8562; neighbours 2 Mn at 1.86–2.09 Å, 1 Li at 2.10 Å
F ×2 at 0.9035 0.7631 0.7509; neighbours 3 Li at 1.87–2.29 Å, 1 Mn at 1.99 Å
F ×2 at 0.4015 0.9402 0.6814; neighbours 1 Mn at 1.82 Å, 2 Li at 1.97–2.08 Å
F ×2 at 0.5657 0.2588 0.7722; neighbours 1 Mn at 1.83 Å, 2 Li at 1.97–2.13 Å
F ×2 at 0.0939 0.4272 0.6946; neighbours 1 Mn at 1.81 Å, 2 Li at 1.97–2.01 Å
F ×2 at 0.6404 0.6278 0.5499; neighbours 4 Li at 1.81–1.96 Å
F ×2 at 0.8589 0.1418 0.5485; neighbours 4 Li at 1.82–2.06 Å
Volume 82.0 Å³ per formula unit, formation energy -544 kcal/mol